Crystal structures (calculated, ±1.5 kcal/mol per atom)

PbBi2Nb2O9
Space group Cmc2_1 (No. 36), 56 atoms in the conventional cell
Cell: a = 24.666 Å, b = 5.560 Å, c = 5.605 Å
Nb ×8 at 0.4142 0.7494 0.2337; neighbours 6 O at 1.86–2.14 Å
Bi ×8 at 0.1999 0.7268 0.3135; neighbours 6 O at 2.14–2.67 Å
Pb ×4 at 0.0000 0.2429 0.7576; neighbours 9 O at 2.40–3.07 Å
O ×8 at 0.3402 0.7980 0.1928; neighbours 1 Nb at 1.86 Å, 2 Bi at 2.35–2.67 Å
O ×8 at 0.0725 0.4847 0.4678; neighbours 2 Nb at 1.88–2.12 Å, 2 Pb at 2.62–2.77 Å
O ×8 at 0.0859 0.0264 0.9290; neighbours 2 Nb at 1.88–2.11 Å, 1 Pb at 2.62 Å
O ×8 at 0.2493 0.9846 0.5098; neighbours 4 Bi at 2.14–2.64 Å
O ×4 at 0.5000 0.2910 0.6853; neighbours 2 Nb at 2.14 Å, 3 Pb at 2.40–3.07 Å
Volume 192.1 Å³ per formula unit, formation energy -671 kcal/mol

---

Pa3Zn
Space group Pm-3m (No. 221), 4 atoms in the conventional cell
Cell: a = 4.507 Å
Pa ×3 at 0.5000 0.0000 0.0000; neighbours 14 Pa at 3.19–4.51 Å, 4 Zn at 3.19 Å
Zn ×1 at 0.5000 0.5000 0.5000; neighbours 12 Pa at 3.19 Å
Volume 91.6 Å³ per formula unit, formation energy 0 kcal/mol

---

Na2H12GeS2O7
Space group Pbcn (No. 60), 192 atoms in the conventional cell
Cell: a = 10.580 Å, b = 13.654 Å, c = 14.038 Å
Na ×4 at 0.0000 0.5000 0.0000; neighbours 6 O at 2.32–2.54 Å
Na ×8 at 0.5042 0.5151 0.3749; neighbours 6 O at 2.36–3.04 Å
Na ×4 at 0.0000 0.4490 0.2500; neighbours 6 O at 2.32–2.48 Å
Ge ×8 at 0.1875 0.6481 0.3535; neighbours 2 O at 1.81 Å, 2 S at 2.15 Å
H ×8 at 0.9664 0.6312 0.3418; neighbours 1 O at 0.98 Å
H ×8 at 0.2630 0.4955 0.3121; neighbours 1 O at 0.98 Å
H ×8 at 0.5487 0.8203 0.4238; neighbours 1 O at 0.97 Å
H ×8 at 0.4030 0.8181 0.4155; neighbours 1 O at 0.97 Å
H ×8 at 0.5553 0.6633 0.5239; neighbours 1 O at 0.98 Å
H ×8 at 0.4107 0.6513 0.5101; neighbours 1 O at 0.98 Å
H ×8 at 0.2227 0.4586 0.1482; neighbours 1 O at 0.98 Å
H ×8 at 0.2305 0.3620 0.2091; neighbours 1 O at 0.98 Å
H ×8 at 0.2358 0.4027 0.5499; neighbours 1 O at 0.97 Å
H ×8 at 0.2566 0.4891 0.4782; neighbours 1 O at 0.98 Å
H ×8 at 0.4264 0.6739 0.2431; neighbours 1 O at 0.97 Å
H ×8 at 0.0708 0.8473 0.2432; neighbours 1 O at 0.97 Å
S ×8 at 0.2102 0.7091 0.2135; neighbours 1 Ge at 2.15 Å
S ×8 at 0.2248 0.7323 0.4797; neighbours 1 Ge at 2.15 Å
O ×8 at 0.0354 0.5880 0.3611; neighbours 1 H at 0.98 Å, 1 Ge at 1.81 Å, 2 Na at 2.32–2.48 Å
O ×8 at 0.2820 0.5380 0.3665; neighbours 1 H at 0.98 Å, 1 Ge at 1.81 Å, 1 Na at 2.38 Å
O ×8 at 0.4772 0.8559 0.3973; neighbours 2 H at 0.97 Å, 2 Na at 2.44 Å
O ×8 at 0.4896 0.6144 0.5135; neighbours 2 H at 0.98 Å, 2 Na at 2.36 Å
O ×8 at 0.2120 0.4320 0.2122; neighbours 2 H at 0.98 Å, 1 Na at 2.32 Å
O ×8 at 0.2301 0.4730 0.5434; neighbours 2 H at 0.97–0.98 Å, 2 Na at 2.54–3.04 Å
O ×4 at 0.5000 0.6319 0.2500; neighbours 2 H at 0.97 Å, 2 Na at 2.37 Å
O ×4 at 0.0000 0.8922 0.2500; neighbours 2 H at 0.97 Å, 2 Na at 2.43 Å
Volume 253.5 Å³ per formula unit, formation energy -665 kcal/mol

---

Ni2FeS4
Space group Fd-3m (No. 227), 56 atoms in the conventional cell, origin choice 2
Cell: a = 9.551 Å
Fe ×8 at 0.1250 0.1250 0.1250; neighbours 4 S at 2.21 Å
Ni ×16 at 0.5000 0.5000 0.5000; neighbours 6 S at 2.31 Å
S ×32 at 0.2585 0.2585 0.2585; neighbours 1 Fe at 2.21 Å, 3 Ni at 2.31 Å
Volume 108.9 Å³ per formula unit, formation energy -74 kcal/mol


Crystal structures (±5 kJ/mol per atom)

### LiTiSi3O8
Space group P1 (No. 1), 26 atoms in the conventional cell
Cell: a = 7.153 Å, b = 7.227 Å, c = 7.531 Å, α = 63.75 °, β = 72.40 °, γ = 86.66 °
Li ×1 at 0.5141 0.3237 0.1133
Li ×1 at 0.3694 0.7329 0.6986
Ti ×1 at 0.9095 0.6590 0.0120
Ti ×1 at 0.1829 0.3581 0.0040
Si ×1 at 0.7908 0.2823 0.7433
Si ×1 at 0.1959 0.3298 0.4332
Si ×1 at 0.3627 0.1589 0.7961
Si ×1 at 0.6371 0.8342 0.2270
Si ×1 at 0.7848 0.6440 0.6005
Si ×1 at 0.1961 0.6937 0.2907
O ×1 at 0.8437 0.1832 0.9722
O ×1 at 0.3647 0.2661 0.5509
O ×1 at 0.6806 0.5675 0.9890
O ×1 at 0.1016 0.6024 0.8161
O ×1 at 0.3161 0.8951 0.8711
O ×1 at 0.9873 0.2240 0.6119
O ×1 at 0.6002 0.1541 0.7721
O ×1 at 0.2480 0.2401 0.2653
O ×1 at 0.7351 0.7397 0.7777
O ×1 at 0.3958 0.8115 0.2578
O ×1 at 0.9996 0.7502 0.4287
O ×1 at 0.6640 0.0985 0.1490
O ×1 at 0.9319 0.4345 0.2104
O ×1 at 0.4231 0.4577 0.8737
O ×1 at 0.6219 0.7471 0.4798
O ×1 at 0.1429 0.8114 0.0553
Volume 165.8 Å³ per formula unit, formation energy -2679 kJ/mol

---

### Ba2PrIrO6
Space group Fm-3m (No. 225), 40 atoms in the conventional cell
Cell: a = 8.381 Å
Ba ×8 at 0.2500 0.2500 0.7500
Pr ×4 at 0.0000 0.0000 0.5000
Ir ×4 at 0.5000 0.0000 0.5000
O ×24 at 0.0000 0.2373 0.0000
Volume 147.2 Å³ per formula unit, formation energy -2493 kJ/mol
Same arrangement of atoms: Cs2CuBiCl6, Sr2ZrGeO6, K2NiHgF6, Sr2YNbO6

---

### LaOs4P12
Space group Im-3 (No. 204), 34 atoms in the conventional cell
Cell: a = 8.074 Å
La ×2 at 0.5000 0.5000 0.5000
P ×24 at 0.5000 0.8579 0.3568
Os ×8 at 0.2500 0.2500 0.7500
Volume 263.1 Å³ per formula unit, formation energy -1082 kJ/mol
Same arrangement of atoms: BaFe4Sb12, NdFe4As12, TbRu4P12, LaOs4As12

---

### Be4B25
Space group P-1 (No. 2), 58 atoms in the conventional cell
Cell: a = 5.081 Å, b = 9.112 Å, c = 9.290 Å, α = 86.50 °, β = 86.72 °, γ = 89.86 °
Be ×2 at 0.3963 0.3134 0.3096
Be ×2 at 0.9567 0.8949 0.6778
Be ×2 at 0.2289 0.7480 0.7555
Be ×2 at 0.4961 0.1743 0.1253
B ×2 at 0.8345 0.5603 0.3311
B ×2 at 0.3836 0.0936 0.6866
B ×2 at 0.3543 0.4305 0.8387
B ×2 at 0.8234 0.9120 0.1558
B ×2 at 0.8663 0.1777 0.9308
B ×2 at 0.3285 0.8047 0.3884
B ×2 at 0.3324 0.6573 0.0734
B ×2 at 0.8548 0.3522 0.5982
B ×2 at 0.8692 0.3708 0.4072
B ×2 at 0.5404 0.8874 0.6638
B ×2 at 0.3863 0.6160 0.8845
B ×2 at 0.8822 0.1101 0.1204
B ×2 at 0.8333 0.6619 0.4963
B ×2 at 0.3623 0.1807 0.5133
B ×2 at 0.3372 0.3364 0.0168
B ×2 at 0.8311 0.8359 0.9843
B ×2 at 0.8641 0.0112 0.8492
B ×2 at 0.3000 0.9628 0.2975
B ×2 at 0.3249 0.4776 0.1628
B ×2 at 0.8463 0.5299 0.6638
B ×2 at 0.6663 0.4957 0.4997
B ×2 at 0.1634 0.9715 0.4820
B ×2 at 0.1639 0.5029 0.9974
B ×2 at 0.6686 0.0056 0.0086
B ×2 at 0.6934 0.1819 0.4289
Volume 214.3 Å³ per formula unit, formation energy 331 kJ/mol